## Crystal structures (computed, ±1.2 kcal/mol per atom)

K6Co2O5
Space group P4_2/mnm (No. 136), 26 atoms in the conventional cell
Cell: a = 6.531 Å, c = 11.873 Å
K ×4 at 0.0000 0.0000 0.7182; neighbours 5 O at 2.58–2.84 Å
K ×4 at 0.6819 0.3181 0.5000; neighbours 5 O at 2.94–3.05 Å
K ×4 at 0.5000 0.0000 0.7500; neighbours 4 O at 2.69 Å
Co ×4 at 0.2919 0.7081 0.0000; neighbours 3 O at 1.81–1.92 Å
O ×2 at 0.5000 0.5000 0.0000; neighbours 2 Co at 1.92 Å, 4 K at 2.59–2.94 Å
O ×8 at 0.2901 0.2901 0.3614; neighbours 1 Co at 1.81 Å, 6 K at 2.58–3.05 Å
Volume 253.3 Å³ per formula unit, formation energy -411 kcal/mol

K2PdCl6
Space group Fm-3m (No. 225), 36 atoms in the conventional cell
Cell: a = 9.597 Å
K ×8 at 0.2500 0.7500 0.2500; neighbours 12 Cl at 3.39 Å
Pd ×4 at 0.5000 0.0000 0.5000; neighbours 6 Cl at 2.30 Å
Cl ×24 at 0.5000 0.7599 0.5000; neighbours 1 Pd at 2.30 Å, 4 K at 3.39 Å
Volume 221.0 Å³ per formula unit, formation energy -281 kcal/mol
Same arrangement of atoms: Tl2TeCl6, Rb2SeCl6, Cs2WBr6, Rb2SnBr6

Rb3Li
Space group P4/mmm (No. 123), 4 atoms in the conventional cell
Cell: a = 6.445 Å, c = 6.477 Å
Rb ×1 at 0.0000 0.0000 0.0000; neighbours 8 Rb at 4.57 Å
Rb ×2 at 0.5000 0.0000 0.5000; neighbours 8 Rb at 4.56 Å
Li ×1 at 0.5000 0.5000 0.0000
Volume 269.0 Å³ per formula unit, formation energy 11 kcal/mol

Co3U2O8
Space group Pmn2_1 (No. 31), 26 atoms in the conventional cell
Cell: a = 6.860 Å, b = 5.014 Å, c = 9.533 Å
U ×2 at 0.5000 0.8547 0.2240; neighbours 7 O at 1.99–3.14 Å
U ×2 at 0.5000 0.2202 0.7865; neighbours 6 O at 2.01–2.26 Å
Co ×4 at 0.2569 0.3169 0.4771; neighbours 6 O at 2.00–2.35 Å
Co ×2 at 0.5000 0.8245 0.5284; neighbours 6 O at 1.93–2.23 Å
O ×4 at 0.2150 0.9664 0.1367; neighbours 2 Co at 2.08 Å, 2 U at 2.20–2.26 Å
O ×4 at 0.7879 0.3393 0.8734; neighbours 2 Co at 2.00–2.23 Å, 2 U at 2.22–2.26 Å
O ×2 at 0.5000 0.8767 0.8952; neighbours 2 U at 2.01–3.14 Å, 2 Co at 2.16 Å
O ×2 at 0.5000 0.5416 0.0958; neighbours 1 U at 1.99 Å, 2 Co at 2.21 Å
O ×2 at 0.5000 0.1396 0.3859; neighbours 3 Co at 2.08 Å, 1 U at 2.10 Å
O ×2 at 0.5000 0.4872 0.6251; neighbours 3 Co at 1.93–2.35 Å, 1 U at 2.04 Å
Volume 163.9 Å³ per formula unit, formation energy -708 kcal/mol

Ba3BiAs
Space group Imm2 (No. 44), 10 atoms in the conventional cell
Cell: a = 4.932 Å, b = 6.591 Å, c = 15.737 Å
Ba ×2 at 0.0000 0.5000 0.6106; neighbours 2 As at 3.32 Å, 2 Bi at 3.50 Å, 8 Ba at 4.36–5.05 Å
Ba ×2 at 0.0000 0.5000 0.2970; neighbours 2 As at 3.37 Å, 2 Bi at 3.47 Å, 11 Ba at 4.36–5.05 Å
Ba ×2 at 0.5000 0.0000 0.3877; neighbours 2 As at 3.26 Å, 2 Bi at 3.45 Å, 7 Ba at 4.36–4.93 Å
Bi ×2 at 0.5000 0.5000 0.4526; neighbours 6 Ba at 3.45–3.50 Å
As ×2 at 0.0000 0.0000 0.2517; neighbours 6 Ba at 3.26–3.37 Å
Volume 255.8 Å³ per formula unit, formation energy -121 kcal/mol

Sr3Tb2B4O12
Space group Pna2_1 (No. 33), 84 atoms in the conventional cell
Cell: a = 7.276 Å, b = 8.665 Å, c = 16.193 Å
Sr ×4 at 0.5312 0.8343 0.4580; neighbours 8 O at 2.40–2.90 Å
Sr ×4 at 0.6978 0.3494 0.4135; neighbours 9 O at 2.46–3.23 Å
Sr ×4 at 0.8291 0.8499 0.6632; neighbours 9 O at 2.46–2.93 Å
Tb ×4 at 0.8176 0.9696 0.2900; neighbours 8 O at 2.29–2.52 Å
Tb ×4 at 0.5035 0.8232 0.1224; neighbours 8 O at 2.23–3.19 Å
B ×4 at 0.6545 0.5639 0.9978; neighbours 3 O at 1.36–1.38 Å
B ×4 at 0.5142 0.8735 0.7845; neighbours 3 O at 1.38 Å
B ×4 at 0.6729 0.5446 0.5880; neighbours 3 O at 1.37–1.39 Å
B ×4 at 0.7150 0.6504 0.2867; neighbours 3 O at 1.35–1.39 Å
O ×4 at 0.7372 0.7272 0.2119; neighbours 1 B at 1.39 Å, 3 Tb at 2.38–2.52 Å
O ×4 at 0.6146 0.6938 0.5803; neighbours 1 B at 1.37 Å, 3 Sr at 2.40–2.50 Å
O ×4 at 0.5664 0.7045 0.0036; neighbours 1 B at 1.38 Å, 1 Tb at 2.23 Å, 2 Sr at 2.46–2.58 Å
O ×4 at 0.6317 0.5108 0.2908; neighbours 1 B at 1.35 Å, 1 Tb at 2.29 Å, 2 Sr at 2.48–2.51 Å
O ×4 at 0.6856 0.9891 0.0407; neighbours 1 B at 1.37 Å, 1 Tb at 2.36 Å, 2 Sr at 2.53–2.57 Å
O ×4 at 0.6163 0.7395 0.7808; neighbours 1 B at 1.38 Å, 1 Tb at 2.39 Å, 4 Sr at 2.63–3.23 Å
O ×4 at 0.5378 0.0469 0.2136; neighbours 1 B at 1.39 Å, 2 Tb at 2.45–2.47 Å, 2 Sr at 2.92–2.93 Å
O ×4 at 0.7724 0.7285 0.3551; neighbours 1 B at 1.36 Å, 1 Tb at 2.36 Å, 2 Sr at 2.57–2.59 Å
O ×4 at 0.8927 0.9682 0.4343; neighbours 1 B at 1.36 Å, 1 Tb at 2.40 Å, 3 Sr at 2.75–2.90 Å
O ×4 at 0.9116 0.9510 0.1464; neighbours 1 B at 1.39 Å, 3 Tb at 2.43–3.19 Å, 1 Sr at 2.57 Å
O ×4 at 0.7928 0.5297 0.0530; neighbours 1 B at 1.38 Å, 1 Tb at 2.29 Å, 2 Sr at 2.53–2.62 Å
O ×4 at 0.5534 0.0731 0.3586; neighbours 1 B at 1.38 Å, 1 Tb at 2.39 Å, 3 Sr at 2.63–2.82 Å
Volume 255.2 Å³ per formula unit, formation energy -1603 kcal/mol

## Crystal structure (±0.03 eV/atom)

NiPbO3
Space group R3c (No. 161), 30 atoms in the conventional cell
Cell: a = 5.345 Å, c = 14.010 Å
Ni ×6 at 0.6667 0.3333 0.3317
Pb ×6 at 0.0000 0.0000 0.2123
O ×18 at 0.0247 0.7160 0.0968
Volume 57.8 Å³ per formula unit, formation energy -1.097 eV/atom
Same arrangement of atoms: MnSnO3, LiReO3, CaSnS3, LiTaO3